## Crystal structures (computed, ±5 kJ/mol per atom)

NaSr2In
Space group Fm-3m (No. 225), 16 atoms in the conventional cell
Cell: a = 8.293 Å
Na ×4 at 0.0000 0.0000 0.0000; neighbours 8 Sr at 3.59 Å
Sr ×8 at 0.7500 0.2500 0.7500; neighbours 4 Na at 3.59 Å, 4 In at 3.59 Å, 6 Sr at 4.15 Å
In ×4 at 0.5000 0.5000 0.5000; neighbours 8 Sr at 3.59 Å
Volume 142.6 Å³ per formula unit, formation energy -99 kJ/mol
Same arrangement of atoms: Ac2ZnIn, Pa2SbTe, MgNd2In, Pm2AgTl

---

K4Ba2SnP4
Space group Cc (No. 9), 44 atoms in the conventional cell
Cell: a = 10.255 Å, b = 17.683 Å, c = 7.757 Å, β = 92.13 °
K ×4 at 0.7888 0.2644 0.3838; neighbours 6 P at 3.32–3.79 Å, 2 Sn at 3.54–3.97 Å, 4 K at 3.57–3.87 Å, 4 Ba at 3.94–4.29 Å
K ×4 at 0.7067 0.5713 0.1785; neighbours 4 P at 3.16–3.44 Å, 3 Ba at 3.72–3.91 Å, 7 K at 3.81–4.81 Å, 1 Sn at 4.20 Å
K ×4 at 0.2963 0.5729 0.2277; neighbours 4 P at 3.20–3.38 Å, 7 K at 3.60–4.85 Å, 3 Ba at 3.78–4.11 Å, 1 Sn at 4.08 Å
K ×4 at 0.0042 0.8546 0.2014; neighbours 4 P at 3.24–3.45 Å, 8 K at 3.57–4.85 Å, 2 Ba at 3.78–3.87 Å, 1 Sn at 4.05 Å
Ba ×4 at 0.2071 0.2631 0.3874; neighbours 6 P at 3.24–3.99 Å, 2 Sn at 3.56–3.82 Å, 7 K at 3.76–4.29 Å, 1 Ba at 4.31 Å
Ba ×4 at 0.9951 0.4736 0.3787; neighbours 6 P at 3.21–3.68 Å, 2 Sn at 3.53–3.86 Å, 5 K at 3.72–4.26 Å, 3 Ba at 3.99–4.31 Å
Sn ×4 at 0.0033 0.6665 0.4983; neighbours 4 P at 2.52–2.57 Å, 4 Ba at 3.53–3.86 Å, 5 K at 3.54–4.20 Å
P ×4 at 0.0049 0.6598 0.1682; neighbours 1 Sn at 2.56 Å, 4 Ba at 3.26–3.99 Å, 5 K at 3.35–3.79 Å
P ×4 at 0.2023 0.4047 0.1213; neighbours 1 Sn at 2.55 Å, 3 Ba at 3.21–3.52 Å, 4 K at 3.23–3.64 Å
P ×4 at 0.7954 0.4032 0.0849; neighbours 1 Sn at 2.57 Å, 4 K at 3.20–3.38 Å, 3 Ba at 3.25–3.43 Å
P ×4 at 0.9958 0.1984 0.1010; neighbours 1 Sn at 2.52 Å, 5 K at 3.16–3.56 Å, 2 Ba at 3.25–3.41 Å
Volume 351.4 Å³ per formula unit, formation energy -790 kJ/mol

---

In2BGe
Space group Fm-3m (No. 225), 16 atoms in the conventional cell
Cell: a = 6.727 Å
In ×8 at 0.7500 0.7500 0.2500; neighbours 4 Ge at 2.91 Å, 6 In at 3.36 Å
Ge ×4 at 0.0000 0.0000 0.0000; neighbours 8 In at 2.91 Å
B ×4 at 0.0000 0.0000 0.5000
Volume 76.1 Å³ per formula unit, formation energy 354 kJ/mol

---

Li4Co2MnO7
Space group C2/m (No. 12), 56 atoms in the conventional cell
Cell: a = 29.035 Å, b = 2.805 Å, c = 5.697 Å, β = 96.30 °
Li ×4 at 0.2057 0.0000 0.3489; neighbours 5 O at 2.04–2.08 Å
Li ×4 at 0.0654 0.0000 0.7921; neighbours 6 O at 2.05–2.16 Å
Li ×4 at 0.1355 0.5000 0.0612; neighbours 6 O at 1.93–2.21 Å
Li ×2 at 0.5000 0.0000 0.5000; neighbours 6 O at 1.99–2.08 Å
Li ×2 at 0.0000 0.5000 0.0000; neighbours 6 O at 1.99–2.02 Å
Mn ×4 at 0.2904 0.5000 0.1457; neighbours 6 O at 1.93–2.26 Å, 2 Mn at 2.81 Å
Co ×4 at 0.1369 0.5000 0.5678; neighbours 6 O at 1.88–1.99 Å
Co ×4 at 0.0669 0.0000 0.2789; neighbours 6 O at 1.77–1.97 Å
O ×4 at 0.2941 0.0000 0.3814; neighbours 2 Mn at 1.94 Å, 1 Co at 1.99 Å, 2 Li at 2.08 Å
O ×4 at 0.1364 0.0000 0.7945; neighbours 2 Co at 1.91 Å, 3 Li at 2.06 Å, 1 Mn at 2.11 Å
O ×4 at 0.0055 0.0000 0.2561; neighbours 1 Co at 1.77 Å, 5 Li at 1.99–2.05 Å
O ×4 at 0.2121 0.5000 0.0876; neighbours 3 Mn at 1.93–2.26 Å, 3 Li at 2.07–2.21 Å
O ×4 at 0.0719 0.5000 0.5102; neighbours 3 Co at 1.88–1.92 Å, 3 Li at 2.08–2.16 Å
O ×4 at 0.4311 0.0000 0.9394; neighbours 2 Co at 1.88 Å, 4 Li at 1.93–2.07 Å
O ×4 at 0.3648 0.5000 0.6616; neighbours 3 Co at 1.91–1.97 Å, 3 Li at 2.04–2.11 Å
Volume 115.3 Å³ per formula unit, formation energy -2485 kJ/mol

---

Li9Fe4B8O24
Space group P1 (No. 1), 45 atoms in the conventional cell
Cell: a = 5.098 Å, b = 8.836 Å, c = 9.552 Å, α = 89.67 °, β = 87.90 °, γ = 89.50 °
Li ×1 at 0.8178 0.3437 0.6227; neighbours 5 O at 1.89–2.14 Å
Li ×1 at 0.8284 0.0124 0.1070; neighbours 5 O at 1.93–2.32 Å
Li ×1 at 0.6755 0.8332 0.8703; neighbours 5 O at 2.00–2.25 Å
Li ×1 at 0.6723 0.5139 0.3851; neighbours 5 O at 1.91–2.11 Å
Li ×1 at 0.3401 0.4932 0.6211; neighbours 5 O at 1.89–2.21 Å
Li ×1 at 0.3221 0.1631 0.1129; neighbours 5 O at 1.96–2.17 Å
Li ×1 at 0.1597 0.9898 0.8687; neighbours 4 O at 1.89–2.06 Å
Li ×1 at 0.1891 0.6506 0.3821; neighbours 5 O at 1.96–2.20 Å
Li ×1 at 0.1531 0.9764 0.3375; neighbours 4 O at 1.90–2.02 Å
Fe ×1 at 0.8649 0.6837 0.1336; neighbours 5 O at 1.79–1.89 Å
Fe ×1 at 0.6385 0.1884 0.3697; neighbours 5 O at 1.82–1.91 Å
Fe ×1 at 0.3564 0.8211 0.6294; neighbours 5 O at 1.89–2.06 Å
Fe ×1 at 0.1334 0.3209 0.8672; neighbours 5 O at 1.82–1.91 Å
B ×1 at 0.8370 0.6669 0.6151; neighbours 3 O at 1.34–1.40 Å
B ×1 at 0.8296 0.3483 0.1299; neighbours 3 O at 1.33–1.41 Å
B ×1 at 0.6661 0.1664 0.8796; neighbours 3 O at 1.33–1.40 Å
B ×1 at 0.6632 0.8502 0.3659; neighbours 3 O at 1.36–1.41 Å
B ×1 at 0.3324 0.1592 0.6298; neighbours 3 O at 1.33–1.40 Å
B ×1 at 0.3338 0.8275 0.1260; neighbours 3 O at 1.34–1.40 Å
B ×1 at 0.1665 0.6573 0.8797; neighbours 3 O at 1.36–1.42 Å
B ×1 at 0.1722 0.3222 0.3775; neighbours 3 O at 1.32–1.41 Å
O ×1 at 0.9156 0.6731 0.9474; neighbours 1 B at 1.42 Å, 1 Fe at 1.79 Å, 1 Li at 2.02 Å
O ×1 at 0.9021 0.3237 0.4026; neighbours 1 B at 1.39 Å, 1 Fe at 1.84 Å, 2 Li at 2.05–2.14 Å
O ×1 at 0.8042 0.0417 0.9060; neighbours 1 B at 1.33 Å, 3 Li at 1.89–2.00 Å
O ×1 at 0.8142 0.7214 0.3271; neighbours 1 B at 1.41 Å, 1 Fe at 1.89 Å, 2 Li at 2.04–2.09 Å
O ×1 at 0.7809 0.3021 0.8337; neighbours 1 B at 1.40 Å, 1 Fe at 1.85 Å, 1 Li at 2.05 Å
O ×1 at 0.7803 0.9882 0.3486; neighbours 1 B at 1.37 Å, 2 Li at 1.90–2.32 Å, 1 Fe at 1.91 Å
O ×1 at 0.7181 0.8004 0.6602; neighbours 1 B at 1.39 Å, 1 Fe at 1.89 Å, 1 Li at 2.03 Å
O ×1 at 0.7426 0.4854 0.1678; neighbours 1 B at 1.33 Å, 1 Fe at 1.89 Å, 1 Li at 2.11 Å
O ×1 at 0.6959 0.2174 0.1761; neighbours 1 B at 1.41 Å, 1 Fe at 1.88 Å, 2 Li at 2.03–2.08 Å
O ×1 at 0.6964 0.5430 0.5887; neighbours 1 B at 1.34 Å, 3 Li at 1.89–1.97 Å
O ×1 at 0.5711 0.1848 0.5577; neighbours 1 B at 1.40 Å, 1 Fe at 1.82 Å, 1 Li at 2.01 Å
O ×1 at 0.6033 0.8298 0.1042; neighbours 1 B at 1.38 Å, 1 Fe at 1.88 Å, 2 Li at 1.99–2.25 Å
O ×1 at 0.3944 0.1715 0.9036; neighbours 1 B at 1.40 Å, 1 Fe at 1.91 Å, 2 Li at 2.02–2.05 Å
O ×1 at 0.4112 0.8342 0.4164; neighbours 1 B at 1.36 Å, 2 Li at 1.98–2.02 Å, 1 Fe at 2.05 Å
O ×1 at 0.3190 0.4422 0.3960; neighbours 1 B at 1.32 Å, 3 Li at 1.91–2.21 Å
O ×1 at 0.2930 0.7869 0.8411; neighbours 1 B at 1.36 Å, 2 Li at 1.93–2.03 Å, 1 Fe at 2.06 Å
O ×1 at 0.2565 0.5177 0.8434; neighbours 1 B at 1.36 Å, 1 Fe at 1.86 Å, 1 Li at 2.16 Å
O ×1 at 0.2806 0.1806 0.3387; neighbours 1 B at 1.41 Å, 1 Fe at 1.86 Å, 2 Li at 1.92–2.17 Å
O ×1 at 0.2361 0.0223 0.6579; neighbours 1 B at 1.33 Å, 1 Fe at 1.89 Å, 1 Li at 2.06 Å
O ×1 at 0.2211 0.6865 0.1543; neighbours 1 B at 1.40 Å, 1 Fe at 1.83 Å, 1 Li at 2.20 Å
O ×1 at 0.2037 0.2915 0.6758; neighbours 1 B at 1.40 Å, 1 Fe at 1.87 Å, 2 Li at 1.98–2.10 Å
O ×1 at 0.1911 0.9559 0.1270; neighbours 1 B at 1.34 Å, 3 Li at 1.93–2.02 Å
O ×1 at 0.1088 0.6676 0.5917; neighbours 1 B at 1.40 Å, 1 Fe at 1.91 Å, 2 Li at 1.96–2.03 Å
O ×1 at 0.0640 0.3196 0.0557; neighbours 1 B at 1.39 Å, 1 Fe at 1.82 Å, 1 Li at 1.99 Å
Volume 430.0 Å³ per formula unit, formation energy -9731 kJ/mol

---

V3P4O16
Space group C2/c (No. 15), 92 atoms in the conventional cell
Cell: a = 18.817 Å, b = 6.269 Å, c = 10.627 Å, β = 104.48 °
V ×4 at 0.2500 0.2500 0.0000; neighbours 6 O at 1.78–2.03 Å
V ×8 at 0.3542 0.9950 0.8000; neighbours 6 O at 1.72–2.10 Å
P ×8 at 0.4227 0.8232 0.5801; neighbours 4 O at 1.44–1.62 Å
P ×8 at 0.2011 0.0061 0.2321; neighbours 4 O at 1.50–1.59 Å
O ×8 at 0.2405 0.5300 0.6335; neighbours 1 P at 1.59 Å, 2 V at 2.02–2.09 Å
O ×8 at 0.3462 0.2990 0.0423; neighbours 1 P at 1.59 Å, 1 V at 1.78 Å
O ×8 at 0.3443 0.7010 0.2636; neighbours 1 P at 1.50 Å, 1 V at 1.94 Å
O ×8 at 0.4130 0.0196 0.1855; neighbours 1 P at 1.54 Å, 1 V at 1.84 Å
O ×8 at 0.2588 0.0395 0.1480; neighbours 1 P at 1.58 Å, 2 V at 2.03–2.10 Å
O ×8 at 0.1549 0.1880 0.6907; neighbours 1 P at 1.50 Å, 1 V at 1.94 Å
O ×8 at 0.4881 0.6945 0.5991; neighbours 1 P at 1.44 Å
O ×8 at 0.4107 0.0258 0.9533; neighbours 1 P at 1.62 Å, 1 V at 1.72 Å
Volume 303.4 Å³ per formula unit, formation energy -5236 kJ/mol